# Crystal structures of BaYI5 (calculated, from a machine-learned potential, ±5 kJ/mol)

A) P2_1/c, 299.3 Å³ per formula unit, relative energy 4.8 kJ/mol
   Ba: 8 to 9 I at 3.48–4.00 Å
   Y: 6 I at 2.89–3.10 Å
   I: 1 to 2 Y at 2.89–3.10 Å, 1 to 2 Ba at 3.48–4.00 Å

B) C2/c, 258.6 Å³ per formula unit, relative energy 3.5 kJ/mol
   Ba: 10 I at 3.55–3.92 Å
   Y: 8 I at 3.09–3.36 Å
   I: 1 to 2 Y at 3.09–3.36 Å, 1 to 3 Ba at 3.55–3.92 Å

C) P2_1/m, 289.1 Å³ per formula unit, relative energy 0.0 kJ/mol
   Ba: 9 I at 3.44–3.77 Å
   Y: 6 to 7 I at 2.89–3.36 Å
   I: 1 to 2 Y at 2.89–3.36 Å, 1 to 3 Ba at 3.44–3.77 Å

# Crystal structures of BaYInWO6 (±6 kJ/mol)

a) P4_2/mmc, 144.7 Å³ per formula unit, relative energy 0.0 kJ/mol
   Ba: 12 O at 2.91–2.95 Å
   Y: 6 O at 2.24 Å
   In: 4 O at 2.95 Å
   W: 6 O at 1.92 Å
   O: 1 W at 1.92 Å, 1 Y at 2.25 Å, 2 In at 2.95 Å, 2 Ba at 2.95 Å
   O: 1 W at 1.92 Å, 1 Y at 2.24 Å, 2 Ba at 2.91 Å
b) F-43m, 144.6 Å³ per formula unit, relative energy 3.0 kJ/mol
   Ba: 12 O at 2.95 Å
   Y: 6 O at 2.24 Å
   In: 12 O at 2.95 Å
   W: 6 O at 1.92 Å
   O: 1 W at 1.92 Å, 1 Y at 2.24 Å, 2 Ba at 2.95 Å, 2 In at 2.95 Å

# Crystal structures of BaYMn2O5

1) P4/mmm, 115.8 Å³ per formula unit, relative energy 17.4 kJ/mol; a = 3.910 Å, c = 7.577 Å
   Ba (0.000, 0.000, 0.000): 12 O at 2.76–3.09 Å
   Y (0.000, 0.000, 0.500): 8 O at 2.40 Å
   Mn (0.500, 0.500, 0.733): 5 O at 1.99–2.02 Å
   O (0.500, 0.500, 0.000): 2 Mn at 2.02 Å, 4 Ba at 2.76 Å
   O (0.500, 0.000, 0.685): 2 Mn at 1.99 Å, 2 Y at 2.40 Å, 2 Ba at 3.09 Å
2) P4/nmm, 116.6 Å³ per formula unit, relative energy 0.0 kJ/mol; a = 5.532 Å, c = 7.618 Å; origin choice 2
   Ba (0.750, 0.250, 0.000): 12 O at 2.77–3.11 Å
   Y (0.750, 0.250, 0.500): 8 O at 2.40 Å
   Mn (0.250, 0.250, 0.276): 5 O at 1.91–2.04 Å
   Mn (0.750, 0.750, 0.255): 5 O at 2.00–2.08 Å
   O (0.750, 0.750, 0.992): 2 Mn at 2.00–2.04 Å, 4 Ba at 2.77 Å
   O (0.991, 0.991, 0.683): 2 Mn at 1.91–2.08 Å, 2 Y at 2.40 Å, 2 Ba at 3.11 Å
3) I4/mmm, 116.5 Å³ per formula unit, relative energy 1.2 kJ/mol; a = 5.529 Å, c = 15.244 Å
   Ba (0.000, 0.500, 0.750): 12 O at 2.77–3.11 Å
   Y (0.500, 0.000, 0.000): 8 O at 2.40 Å
   Mn (0.500, 0.500, 0.888): 5 O at 1.92–2.04 Å
   Mn (0.000, 0.000, 0.877): 5 O at 2.00–2.08 Å
   O (0.500, 0.500, 0.246): 2 Mn at 2.00–2.04 Å, 4 Ba at 2.77 Å
   O (0.742, 0.742, 0.091): 2 Mn at 1.92–2.08 Å, 2 Y at 2.40 Å, 2 Ba at 3.11 Å

# Crystal structures of BaYMn2O6

a) C2/m, 113.7 Å³ per formula unit, relative energy 0.0 kJ/mol; a = 7.796 Å, b = 7.634 Å, c = 7.639 Å, β = 90.5 °
   Ba (0.252, 0.500, 0.004): 12 O at 2.57–3.16 Å
   Y (0.736, 0.500, 0.494): 12 O at 2.37–3.10 Å
   Mn (0.001, 0.750, 0.742): 6 O at 1.90–1.98 Å
   O (0.476, 0.500, 0.759): 2 Mn at 1.93 Å, 2 Y at 2.53–2.87 Å, 2 Ba at 2.57–2.77 Å
   O (0.000, 0.804, 0.500): 2 Mn at 1.90 Å, 4 Y at 2.37–3.10 Å
   O (0.000, 0.731, 0.000): 2 Mn at 1.98 Å, 4 Ba at 2.64–2.82 Å
   O (0.978, 0.500, 0.307): 2 Mn at 1.95 Å, 2 Y at 2.38–2.69 Å, 2 Ba at 2.96–3.16 Å
   O (0.751, 0.729, 0.716): 2 Mn at 1.96 Å, 2 Y at 2.43–2.62 Å, 2 Ba at 2.76–3.02 Å

b) P2/c, 113.6 Å³ per formula unit, relative energy 5.8 kJ/mol; a = 7.695 Å, b = 5.450 Å, c = 5.417 Å, β = 90.7 °
   Ba (0.500, 0.754, 0.250): 12 O at 2.62–3.14 Å
   Y (0.000, 0.762, 0.250): 12 O at 2.34–3.11 Å
   Mn (0.757, 0.750, 0.750): 6 O at 1.89–1.98 Å
   O (0.000, 0.807, 0.750): 2 Mn at 1.89 Å, 4 Y at 2.34–3.11 Å
   O (0.797, 0.525, 0.474): 2 Mn at 1.95 Å, 2 Y at 2.37–2.66 Å, 2 Ba at 2.86–3.14 Å
   O (0.759, 0.029, 0.528): 2 Mn at 1.93 Å, 2 Y at 2.47–2.81 Å, 2 Ba at 2.62–2.90 Å
   O (0.500, 0.729, 0.750): 2 Mn at 1.98 Å, 4 Ba at 2.63–2.82 Å

# Crystal structures of BaYSnNbO6 (±1.5 kcal/mol)

A) Cc, 151.1 Å³ per formula unit, relative energy 0.0 kcal/mol; a = 8.448 Å, b = 8.435 Å, c = 8.479 Å, β = 90.5 °
   Ba: 12 O at 2.77–3.25 Å
   Y: 6 O at 2.19–2.31 Å
   Nb: 6 O at 1.88–2.17 Å
   Sn: 3 O at 2.16–2.19 Å
   O: 1 Nb at 1.88–2.17 Å, 0 to 1 Sn at 2.16–2.19 Å, 1 Y at 2.19–2.31 Å, 2 Ba at 2.77–3.25 Å

B) F-43m, 145.9 Å³ per formula unit, relative energy 27.5 kcal/mol; a = 8.357 Å
   Ba: 12 O at 2.96 Å
   Y: 6 O at 2.20 Å
   Nb: 6 O at 1.98 Å
   O: 1 Nb at 1.98 Å, 1 Y at 2.20 Å, 2 Ba at 2.96 Å

C) P1, 148.6 Å³ per formula unit, relative energy 0.9 kcal/mol; a = 8.374 Å, b = 8.398 Å, c = 8.454 Å, α = 89.8 °, β = 89.9 °, γ = 88.2 °
   Ba: 12 O at 2.66–3.47 Å
   Y: 6 O at 2.19–2.38 Å
   Nb: 6 O at 1.87–2.18 Å
   Sn: 3 to 4 O at 2.15–2.64 Å
   O: 1 Nb at 1.87–2.18 Å, 0 to 2 Sn at 2.15–2.64 Å, 1 Y at 2.19–2.38 Å, 1 to 3 Ba at 2.66–3.47 Å

# Crystal structures of BaYSnSbO6 (±7 meV/atom)

a) Pc, 146.6 Å³ per formula unit, energy above the lowest 0 meV/atom; a = 8.353 Å, b = 8.367 Å, c = 11.838 Å, β = 134.9 °
   Ba: 12 O at 2.71–3.30 Å
   Y: 6 O at 2.15–2.37 Å
   Sn: 4 O at 2.21–2.61 Å
   Sb: 6 O at 1.93–2.07 Å
   O: 1 Sb at 1.93–2.07 Å, 0 to 2 Sn at 2.21–2.61 Å, 1 Y at 2.15–2.37 Å, 2 Ba at 2.71–3.30 Å
b) F-43m, 144.1 Å³ per formula unit, energy above the lowest 78 meV/atom; a = 8.322 Å
   Ba: 12 O at 2.94 Å
   Y: 6 O at 2.19 Å
   Sb: 6 O at 1.97 Å
   O: 1 Sb at 1.97 Å, 1 Y at 2.19 Å, 2 Ba at 2.94 Å
c) P-4n2, 142.8 Å³ per formula unit, energy above the lowest 60 meV/atom; a = 5.835 Å, c = 8.390 Å
   Ba: 12 O at 2.77–3.16 Å
   Y: 6 O at 2.21 Å
   Sn: 8 O at 2.62–2.92 Å
   Sb: 6 O at 1.98 Å
   O: 1 Sb at 1.98 Å, 1 Y at 2.21 Å, 1 to 2 Sn at 2.62–2.92 Å, 2 Ba at 2.77–3.16 Å